Mixtures of solids and their lowest-energy products at 0 K (calculated)

BF3 + TcF4: no products of lower energy found
HCl + PCl3: no products of lower energy found
SmF3 + YF3: no products of lower energy found


MnSe + 3 Be -> Be2Mn + BeSe   -20 ± 4 kcal/mol
3 IrO2 + 4 Pr -> 3 Ir + 2 Pr2O3   -680 ± 6 kcal/mol
TiBr4 + HgBr2: no products of lower energy found
CdBr2 + OsBr4: no products of lower energy found
14 NiSe + 7 W -> 2 Ni3Se2 + 2 WNi4 + 5 WSe2   -66 ± 30 kcal/mol
Tc2O7 + 7 Sr -> 2 Tc + 7 SrO   -739 ± 7 kcal/mol
3 FeI2 + 2 Al -> 3 Fe + 2 AlI3   -63 ± 5 kcal/mol
Bi2Se3 + NiSe: no products of lower energy found
SnI2 + NdI3: no products of lower energy found
3 MnBr2 + 2 Lu -> 3 Mn + 2 LuBr3   -92 ± 5 kcal/mol


CuS + Cr2S3 → CuCr2S4
Formation energies (kcal/mol): CuS -13; Cr2S3 -106; CuCr2S4 -125.
ΔE = 1×(-125) − 1×(-13) − 1×(-106) = -6 ± 4 kcal/mol

PmBr3 + AlBr3: no products of lower energy found

2 Np2O5 + Tc → 4 NpO2 + TcO2
Formation energies (kcal/mol): Np2O5 -519.9; Tc 0.0; NpO2 -254.4; TcO2 -107.2.
ΔE = 4×(-254.4) + 1×(-107.2) − 2×(-519.9) − 1×(0.0) ≈ -85 ± 7 kcal/mol

Rb2O + Gd2O3 → 2 RbGdO2
Formation energies (kcal/mol): Rb2O -77; Gd2O3 -440; RbGdO2 -272.
ΔE = 2×(-272) − 1×(-77) − 1×(-440) = -27 ± 3 kcal/mol

YCl3 + FeCl3: no products of lower energy found

Ho2S3 + 2 La → Ho + HoS + 2 LaS
Formation energies (kcal/mol): Ho2S3 -276; La 0; Ho 0; HoS -105; LaS -110.
ΔE = 1×(0) + 1×(-105) + 2×(-110) − 1×(-276) − 2×(0) = -49 ± 6 kcal/mol